Bond lengths by coordination number (calculated)

bond	neighbours	average length, median (Å)	average length, middle 80% (Å)	crystals	example
P–N	4	1.63	1.61–1.65	62	CaH4P6N12

bond: Hg–F, Hg–F, Hg–F
neighbours: 2, 6, 8
average length, median (Å): 2.47, 2.30, 2.39
average length, middle 80% (Å): 2.01–2.65, 2.24–2.52, 2.36–2.45
crystals: 4, 68, 8
example: HgF3, RbHgF3, Hg2Xe3H2Sb7F59